Relaxed crystal structures (calculated, from a machine-learned potential, ±3 kJ/mol per atom)

K2Sn2OF6
Space group I4 (No. 79), 44 atoms in the conventional cell
Cell: a = 13.803 Å, c = 4.294 Å
K ×8 at 0.8468 0.8320 0.4782; neighbours 7 F at 2.64–2.99 Å, 2 O at 3.48–3.52 Å
Sn ×8 at 0.1675 0.4817 0.4781; neighbours 4 F at 2.02–2.24 Å
O ×2 at 0.0000 0.0000 0.1088; neighbours 1 O at 1.20 Å, 4 K at 3.52 Å
O ×2 at 0.0000 0.0000 0.8288; neighbours 1 O at 1.20 Å, 4 K at 3.48 Å
F ×8 at 0.9533 0.7986 0.9782; neighbours 1 Sn at 2.02 Å, 2 K at 2.64 Å
F ×8 at 0.2121 0.4725 0.9782; neighbours 2 Sn at 2.24 Å, 2 K at 2.69–2.99 Å
F ×8 at 0.2262 0.3464 0.4783; neighbours 1 Sn at 2.04 Å, 3 K at 2.66–2.72 Å
Volume 204.5 Å³ per formula unit, formation energy -2580 kJ/mol

---

K6Ta3O8F13
Space group Pnma (No. 62), 120 atoms in the conventional cell
Cell: a = 16.160 Å, b = 8.884 Å, c = 13.532 Å
K ×8 at 0.5600 0.4995 0.1320; neighbours 9 F at 2.63–3.42 Å, 1 O at 2.99 Å
K ×4 at 0.7601 0.7500 0.2048; neighbours 4 F at 2.63–2.80 Å, 3 O at 2.66–3.12 Å
K ×4 at 0.5221 0.7500 0.6367; neighbours 5 F at 2.62–2.96 Å, 4 O at 2.75–2.96 Å
K ×8 at 0.8209 0.5181 0.9327; neighbours 4 F at 2.70–2.87 Å, 5 O at 2.71–3.19 Å
Ta ×4 at 0.5046 0.7500 0.3514; neighbours 5 F at 1.91–2.00 Å, 2 O at 1.96 Å
Ta ×4 at 0.6183 0.7500 0.9332; neighbours 3 O at 1.90–1.99 Å, 4 F at 1.96–2.00 Å
Ta ×4 at 0.7648 0.7500 0.7135; neighbours 3 O at 1.90–1.96 Å, 4 F at 1.95–2.04 Å
O ×8 at 0.5676 0.1661 0.5461; neighbours 1 O at 1.49 Å, 1 Ta at 1.96 Å, 2 K at 2.71–2.96 Å
O ×8 at 0.8030 0.1660 0.5314; neighbours 1 O at 1.49 Å, 1 Ta at 1.99 Å, 3 K at 2.66–2.99 Å
O ×8 at 0.6851 0.6657 0.6197; neighbours 1 O at 1.50 Å, 1 Ta at 1.96 Å, 2 K at 2.75–3.01 Å
O ×4 at 0.6975 0.7500 0.8291; neighbours 2 Ta at 1.90 Å, 2 K at 3.19 Å
O ×4 at 0.2832 0.7500 0.0664; neighbours 3 K at 2.92–3.12 Å
F ×4 at 0.0897 0.7500 0.2555; neighbours 1 Ta at 2.00 Å, 3 K at 2.74–2.80 Å
F ×4 at 0.6004 0.7500 0.4386; neighbours 1 Ta at 1.95 Å, 3 K at 2.70–2.96 Å
F ×4 at 0.9216 0.7500 0.2486; neighbours 1 Ta at 1.91 Å, 1 K at 2.68 Å
F ×8 at 0.9753 0.0332 0.8327; neighbours 1 Ta at 1.97 Å, 3 K at 2.66–2.87 Å
F ×4 at 0.5297 0.7500 0.8299; neighbours 1 Ta at 2.00 Å, 3 K at 2.62–2.70 Å
F ×4 at 0.5277 0.7500 0.0293; neighbours 1 Ta at 1.96 Å, 4 K at 2.67–3.42 Å
F ×8 at 0.5950 0.5334 0.9234; neighbours 1 Ta at 1.97 Å, 2 K at 2.63–2.89 Å
F ×4 at 0.8535 0.7500 0.6158; neighbours 1 Ta at 1.95 Å, 2 K at 2.63 Å
F ×4 at 0.8609 0.7500 0.8117; neighbours 1 Ta at 2.04 Å, 3 K at 2.70 Å
F ×8 at 0.7866 0.5305 0.7327; neighbours 1 Ta at 2.00 Å, 3 K at 2.63–2.84 Å
Volume 485.6 Å³ per formula unit, formation energy -7762 kJ/mol

---

K3TaO2F7
Space group Pnma (No. 62), 52 atoms in the conventional cell
Cell: a = 6.986 Å, b = 10.453 Å, c = 12.317 Å
K ×4 at 0.2234 0.2500 0.8135; neighbours 7 F at 2.59–3.32 Å
K ×8 at 0.7831 0.5241 0.8494; neighbours 7 F at 2.46–2.96 Å, 1 O at 2.94 Å
Ta ×4 at 0.1978 0.7500 0.9373; neighbours 5 F at 1.89–1.92 Å, 2 O at 2.10 Å
O ×8 at 0.4829 0.6868 0.9443; neighbours 1 O at 1.32 Å, 1 Ta at 2.10 Å, 1 K at 2.94 Å
F ×4 at 0.9237 0.7500 0.9306; neighbours 1 Ta at 1.92 Å, 3 K at 2.75–3.32 Å
F ×4 at 0.2250 0.7500 0.7835; neighbours 1 Ta at 1.90 Å, 2 K at 2.90 Å
F ×8 at 0.1540 0.9314 0.9395; neighbours 1 Ta at 1.92 Å, 2 K at 2.81–2.86 Å
F ×4 at 0.1968 0.7500 0.0906; neighbours 1 Ta at 1.89 Å, 4 K at 2.80–3.16 Å
F ×8 at 0.9945 0.4151 0.7191; neighbours 4 K at 2.46–2.62 Å
Volume 224.8 Å³ per formula unit, formation energy -3433 kJ/mol

---

K2Tc9O27F11
Space group P2_1/c (No. 14), 196 atoms in the conventional cell
Cell: a = 8.223 Å, b = 13.979 Å, c = 24.556 Å, β = 92.37 °
K ×4 at 0.2472 0.4512 0.7780; neighbours 2 F at 2.61–2.74 Å, 9 O at 2.77–3.24 Å
K ×4 at 0.1804 0.7074 0.5009; neighbours 1 F at 2.75 Å, 10 O at 2.78–3.55 Å
Tc ×4 at 0.5347 0.6670 0.6920; neighbours 3 O at 1.68 Å, 3 F at 2.10–2.24 Å
Tc ×4 at 0.9536 0.6780 0.6687; neighbours 3 O at 1.68 Å, 3 F at 2.10–2.25 Å
Tc ×4 at 0.6834 0.5967 0.5642; neighbours 3 O at 1.68 Å, 3 F at 2.11–2.22 Å
Tc ×4 at 0.9264 0.6457 0.8626; neighbours 3 O at 1.68 Å, 3 F at 2.10–2.21 Å
Tc ×4 at 0.5078 0.6599 0.8869; neighbours 3 O at 1.68 Å, 3 F at 2.08–2.26 Å
Tc ×4 at 0.6968 0.4344 0.8781; neighbours 3 O at 1.68 Å, 3 F at 2.10–2.23 Å
Tc ×4 at 0.2051 0.4118 0.9524; neighbours 3 O at 1.68 Å, 1 F at 1.85 Å
Tc ×4 at 0.2285 0.4407 0.5985; neighbours 3 O at 1.67 Å, 1 F at 1.84 Å
Tc ×4 at 0.7655 0.3674 0.7029; neighbours 3 O at 1.68 Å, 1 F at 1.85 Å
O ×4 at 0.5923 0.7668 0.7262; neighbours 1 Tc at 1.69 Å, 1 K at 2.90 Å
O ×4 at 0.4475 0.5964 0.7380; neighbours 1 Tc at 1.68 Å, 1 K at 2.82 Å
O ×4 at 0.3810 0.7039 0.6496; neighbours 1 Tc at 1.68 Å
O ×4 at 0.1026 0.6130 0.6996; neighbours 1 Tc at 1.68 Å, 1 K at 3.17 Å
O ×4 at 0.9279 0.7744 0.7087; neighbours 1 Tc at 1.69 Å, 1 K at 2.89 Å
O ×4 at 0.0354 0.7238 0.6124; neighbours 1 Tc at 1.69 Å, 1 K at 3.04 Å
O ×4 at 0.8236 0.6578 0.5295; neighbours 1 Tc at 1.69 Å, 1 K at 3.12 Å
O ×4 at 0.5051 0.6461 0.5428; neighbours 1 Tc at 1.68 Å, 1 K at 2.95 Å
O ×4 at 0.6836 0.4856 0.5374; neighbours 1 Tc at 1.69 Å, 1 K at 3.08 Å
O ×4 at 0.8759 0.7441 0.8259; neighbours 1 Tc at 1.69 Å
O ×4 at 0.0146 0.5735 0.8174; neighbours 1 Tc at 1.69 Å, 1 K at 2.77 Å
O ×4 at 0.0783 0.6815 0.9060; neighbours 1 Tc at 1.68 Å, 1 K at 2.90 Å
O ×4 at 0.4236 0.7101 0.9414; neighbours 1 Tc at 1.68 Å, 1 K at 2.78 Å
O ×4 at 0.5355 0.7510 0.8432; neighbours 1 Tc at 1.69 Å
O ×4 at 0.3575 0.5950 0.8561; neighbours 1 Tc at 1.69 Å, 1 K at 2.90 Å
O ×4 at 0.5097 0.4137 0.8497; neighbours 1 Tc at 1.69 Å, 1 K at 2.78 Å
O ×4 at 0.7196 0.3549 0.9291; neighbours 1 Tc at 1.68 Å, 1 K at 2.79 Å
O ×4 at 0.8231 0.3980 0.8297; neighbours 1 Tc at 1.69 Å
O ×4 at 0.1690 0.4088 0.8844; neighbours 1 Tc at 1.68 Å, 1 K at 2.78 Å
O ×4 at 0.3775 0.3514 0.9669; neighbours 1 Tc at 1.68 Å
O ×4 at 0.2313 0.5259 0.9719; neighbours 1 Tc at 1.68 Å
O ×4 at 0.0578 0.3800 0.5806; neighbours 1 Tc at 1.68 Å, 1 K at 3.00 Å
O ×4 at 0.3847 0.3906 0.5674; neighbours 1 Tc at 1.67 Å
O ×4 at 0.2067 0.5534 0.5754; neighbours 1 Tc at 1.68 Å, 1 K at 2.83 Å
O ×4 at 0.7450 0.3635 0.6345; neighbours 1 Tc at 1.68 Å, 1 K at 3.55 Å
O ×4 at 0.7750 0.2543 0.7260; neighbours 1 Tc at 1.68 Å
O ×4 at 0.6024 0.4209 0.7283; neighbours 1 Tc at 1.68 Å, 1 K at 3.24 Å
F ×4 at 0.5653 0.5541 0.6348; neighbours 2 Tc at 2.11–2.13 Å
F ×4 at 0.7675 0.6114 0.7105; neighbours 2 Tc at 2.10 Å
F ×4 at 0.8747 0.5610 0.6204; neighbours 2 Tc at 2.11 Å
F ×4 at 0.7091 0.7082 0.6282; neighbours 3 Tc at 2.22–2.25 Å
F ×4 at 0.8854 0.5213 0.9104; neighbours 2 Tc at 2.10–2.13 Å
F ×4 at 0.7474 0.6861 0.9168; neighbours 2 Tc at 2.10 Å
F ×4 at 0.5819 0.5354 0.9276; neighbours 2 Tc at 2.08–2.11 Å
F ×4 at 0.6903 0.5784 0.8387; neighbours 3 Tc at 2.21–2.26 Å
F ×4 at 0.0337 0.3565 0.9871; neighbours 1 Tc at 1.85 Å, 1 K at 2.75 Å
F ×4 at 0.2696 0.4388 0.6725; neighbours 1 Tc at 1.84 Å, 1 K at 2.61 Å
F ×4 at 0.9566 0.4313 0.7208; neighbours 1 Tc at 1.85 Å, 1 K at 2.74 Å
Volume 705.1 Å³ per formula unit, formation energy -7537 kJ/mol

---

KTeOF3
Space group P2_1 (No. 4), 12 atoms in the conventional cell
Cell: a = 6.100 Å, b = 5.350 Å, c = 6.508 Å, β = 93.31 °
K ×2 at 0.9877 0.3789 0.7616; neighbours 3 O at 2.62–3.00 Å, 5 F at 2.68–2.87 Å
Te ×2 at 0.3892 0.9001 0.7373; neighbours 1 O at 1.79 Å, 3 F at 1.91–2.03 Å
O ×2 at 0.1377 0.8563 0.8606; neighbours 1 Te at 1.79 Å, 3 K at 2.62–3.00 Å
F ×2 at 0.2872 0.6470 0.5231; neighbours 1 Te at 2.02 Å, 2 K at 2.73–2.85 Å
F ×2 at 0.7333 0.6149 0.4744; neighbours 1 Te at 1.91 Å, 2 K at 2.68–2.75 Å
F ×2 at 0.5688 0.7358 0.1217; neighbours 1 Te at 2.03 Å, 1 K at 2.87 Å
Volume 106.0 Å³ per formula unit, formation energy -1280 kJ/mol

---

KTe3O6F
Space group R-3 (No. 148), 66 atoms in the conventional cell
Cell: a = 9.387 Å, c = 13.797 Å
K ×6 at 0.0000 0.0000 0.8480; neighbours 1 F at 2.64 Å, 6 O at 2.82–2.86 Å
Te ×18 at 0.7535 0.7353 0.3718; neighbours 4 O at 1.89–2.16 Å
O ×18 at 0.1331 0.7628 0.4143; neighbours 2 Te at 1.89–2.16 Å, 1 K at 2.82 Å
O ×18 at 0.2267 0.8582 0.7128; neighbours 2 Te at 1.90–2.06 Å, 1 K at 2.86 Å
F ×6 at 0.0000 0.0000 0.3436; neighbours 1 K at 2.64 Å
Volume 175.5 Å³ per formula unit, formation energy -1551 kJ/mol